## Crystal structure (calculated, from a machine-learned potential, ±0.7 kcal/mol per atom)

### Nd4B4O11F2
Space group C2/c (No. 15), 84 atoms in the conventional cell
Cell: a = 13.799 Å, b = 4.670 Å, c = 13.856 Å, β = 90.99 °
Nd ×8 at 0.0589 0.5234 0.8706; neighbours 9 O at 2.39–2.78 Å, 1 F at 2.48 Å
Nd ×8 at 0.2789 0.0206 0.8713; neighbours 6 O at 2.34–2.49 Å, 3 F at 2.53–2.83 Å
B ×8 at 0.4076 0.4797 0.7855; neighbours 4 O at 1.41–1.57 Å
B ×8 at 0.0947 0.9508 0.0267; neighbours 3 O at 1.36–1.39 Å
O ×8 at 0.4120 0.3738 0.8926; neighbours 2 B at 1.39–1.57 Å, 2 Nd at 2.48–2.63 Å
O ×8 at 0.1715 0.8162 0.7579; neighbours 1 B at 1.45 Å, 3 Nd at 2.34–2.61 Å
O ×8 at 0.0795 0.6631 0.0367; neighbours 1 B at 1.37 Å, 3 Nd at 2.40–2.48 Å
O ×4 at 0.5000 0.3545 0.7500; neighbours 2 B at 1.49 Å, 2 Nd at 2.41 Å
O ×8 at 0.1128 0.0567 0.9372; neighbours 1 B at 1.36 Å, 3 Nd at 2.48–2.75 Å
O ×8 at 0.4003 0.7799 0.7746; neighbours 1 B at 1.41 Å, 3 Nd at 2.39–2.78 Å
F ×8 at 0.2307 0.5229 0.9255; neighbours 4 Nd at 2.48–2.83 Å
Volume 223.2 Å³ per formula unit, formation energy -1689 kcal/mol